FeSi4O6 polymorphs (calculated, ±1.7 kcal/mol)

A) Cm, 144.4 Å³ per formula unit, relative energy 0.0 kcal/mol
   Fe: 5 O at 1.85–1.98 Å
   Si: 1 to 4 O at 1.60–1.65 Å, 0 to 3 Si at 2.35–2.52 Å
   O: 1 to 2 Si at 1.60–1.65 Å, 0 to 2 Fe at 1.85–1.98 Å
B) Cm, 147.4 Å³ per formula unit, relative energy 31.3 kcal/mol
   Fe: 4 O at 1.77–2.15 Å
   Si: 1 to 4 O at 1.58–1.71 Å, 0 to 3 Si at 2.33–2.50 Å
   O: 0 to 2 Si at 1.58–1.71 Å, 0 to 2 Fe at 1.77–2.15 Å

* * *

Crystal structures (±0.7 kcal/mol per atom)

Li4Fe3Si3O12
Space group P2_1/c (No. 14), 88 atoms in the conventional cell
Cell: a = 8.624 Å, b = 8.658 Å, c = 17.016 Å, β = 120.00 °
Li ×4 at 0.1498 0.0822 0.5917; neighbours 4 O at 1.93–2.05 Å
Li ×4 at 0.1900 0.5840 0.7728; neighbours 4 O at 1.88–2.08 Å
Li ×4 at 0.4598 0.9124 0.0708; neighbours 4 O at 1.93–2.15 Å
Li ×4 at 0.4978 0.2859 0.2531; neighbours 3 O at 1.87–1.91 Å
Fe ×4 at 0.8463 0.6124 0.4028; neighbours 4 O at 1.87–1.89 Å
Fe ×4 at 0.1866 0.8886 0.7658; neighbours 4 O at 1.87–1.90 Å
Fe ×4 at 0.4668 0.6038 0.0701; neighbours 4 O at 1.93–2.05 Å
Si ×4 at 0.8448 0.2610 0.4043; neighbours 4 O at 1.62–1.65 Å
Si ×4 at 0.1880 0.2446 0.7734; neighbours 4 O at 1.60–1.66 Å
Si ×4 at 0.4562 0.2535 0.0781; neighbours 4 O at 1.60–1.66 Å
O ×4 at 0.8794 0.4208 0.3629; neighbours 1 Si at 1.65 Å, 1 Fe at 1.87 Å, 1 Li at 2.08 Å
O ×4 at 0.9796 0.2538 0.5130; neighbours 1 Si at 1.62 Å, 1 Fe at 1.87 Å, 1 Li at 2.05 Å
O ×4 at 0.1237 0.8919 0.6428; neighbours 1 Si at 1.64 Å, 1 Fe at 1.88 Å, 1 Li at 1.93 Å
O ×4 at 0.4616 0.7630 0.9874; neighbours 1 Si at 1.60 Å, 1 Li at 1.93 Å, 1 Fe at 1.95 Å
O ×4 at 0.7551 0.7568 0.3064; neighbours 1 Si at 1.66 Å, 1 Fe at 1.89 Å, 2 Li at 1.91–2.05 Å
O ×4 at 0.2754 0.3955 0.8345; neighbours 1 Si at 1.60 Å, 1 Li at 1.88 Å, 1 Fe at 1.99 Å
O ×4 at 0.6187 0.2519 0.1862; neighbours 1 Si at 1.66 Å, 1 Fe at 1.90 Å, 2 Li at 1.91–2.02 Å
O ×4 at 0.2641 0.0785 0.8244; neighbours 1 Si at 1.64 Å, 1 Fe at 1.87 Å, 1 Li at 2.15 Å
O ×4 at 0.3489 0.4125 0.0681; neighbours 1 Si at 1.62 Å, 1 Fe at 1.93 Å, 1 Li at 1.95 Å
O ×4 at 0.6369 0.2616 0.3786; neighbours 1 Si at 1.62 Å, 2 Li at 1.87–1.96 Å, 1 Fe at 2.05 Å
O ×4 at 0.3354 0.1008 0.0682; neighbours 1 Si at 1.64 Å, 1 Fe at 1.87 Å, 1 Li at 1.94 Å
O ×4 at 0.9712 0.2501 0.7254; neighbours 1 Si at 1.62 Å, 1 Fe at 1.88 Å, 1 Li at 2.01 Å
Volume 275.1 Å³ per formula unit, formation energy -1229 kcal/mol

---

LiFeSi3O8
Space group P-1 (No. 2), 26 atoms in the conventional cell
Cell: a = 7.104 Å, b = 7.221 Å, c = 7.662 Å, α = 115.07 °, β = 111.57 °, γ = 97.28 °
Li ×2 at 0.1194 0.2495 0.3191; neighbours 4 O at 2.02–2.12 Å
Fe ×2 at 0.8118 0.1518 0.8459; neighbours 4 O at 1.84–1.88 Å
Si ×2 at 0.7133 0.4216 0.2188; neighbours 4 O at 1.60–1.64 Å
Si ×2 at 0.6270 0.2272 0.4633; neighbours 4 O at 1.60–1.65 Å
Si ×2 at 0.7496 0.8307 0.1941; neighbours 4 O at 1.60–1.63 Å
O ×2 at 0.8603 0.2939 0.1364; neighbours 1 Si at 1.60 Å, 1 Fe at 1.88 Å, 1 Li at 2.02 Å
O ×2 at 0.7168 0.0347 0.3610; neighbours 2 Si at 1.60–1.62 Å
O ×2 at 0.4676 0.3061 0.0341; neighbours 2 Si at 1.60 Å
O ×2 at 0.3690 0.1400 0.3234; neighbours 1 Si at 1.61 Å, 1 Fe at 1.88 Å, 1 Li at 2.03 Å
O ×2 at 0.7294 0.4281 0.4400; neighbours 2 Si at 1.64 Å, 1 Li at 2.06 Å
O ×2 at 0.9460 0.9145 0.1605; neighbours 1 Si at 1.60 Å, 1 Fe at 1.86 Å, 1 Li at 2.12 Å
O ×2 at 0.7978 0.6763 0.2983; neighbours 2 Si at 1.62 Å
O ×2 at 0.7118 0.3082 0.7170; neighbours 1 Si at 1.60 Å, 1 Fe at 1.84 Å
Volume 155.9 Å³ per formula unit, formation energy -836 kcal/mol

---

LiFeSi6O14
Space group Cm (No. 8), 176 atoms in the conventional cell
Cell: a = 15.810 Å, b = 18.868 Å, c = 7.334 Å, β = 109.68 °
Li ×4 at 0.9992 0.2406 0.9994; neighbours 4 O at 1.96–2.07 Å
Li ×2 at 0.9968 0.5000 0.4263; neighbours 4 O at 2.23 Å
Li ×2 at 0.5146 0.5000 0.5366; neighbours 4 O at 2.16–2.18 Å
Fe ×4 at 0.7988 0.2578 0.8337; neighbours 5 O at 1.90–2.20 Å
Fe ×4 at 0.2007 0.2571 0.1679; neighbours 5 O at 1.88–2.22 Å
Si ×2 at 0.1339 0.5000 0.9488; neighbours 4 O at 1.61 Å
Si ×2 at 0.3749 0.5000 0.6905; neighbours 4 O at 1.60 Å
Si ×2 at 0.6635 0.5000 0.9325; neighbours 4 O at 1.60–1.62 Å
Si ×4 at 0.9221 0.1513 0.6695; neighbours 4 O at 1.58–1.64 Å
Si ×4 at 0.0745 0.3468 0.8046; neighbours 4 O at 1.58–1.64 Å
Si ×2 at 0.1711 0.5000 0.4058; neighbours 4 O at 1.60 Å
Si ×4 at 0.1193 0.8456 0.7703; neighbours 4 O at 1.60–1.65 Å
Si ×4 at 0.8734 0.3464 0.5433; neighbours 4 O at 1.58–1.64 Å
Si ×4 at 0.8789 0.8458 0.2292; neighbours 4 O at 1.60–1.64 Å
Si ×4 at 0.1261 0.6532 0.4567; neighbours 4 O at 1.58–1.65 Å
Si ×2 at 0.8320 0.5000 0.5938; neighbours 4 O at 1.60 Å
Si ×4 at 0.0769 0.8491 0.3314; neighbours 4 O at 1.58–1.64 Å
Si ×4 at 0.9251 0.6536 0.1980; neighbours 4 O at 1.58–1.66 Å
Si ×2 at 0.3348 0.5000 0.0667; neighbours 4 O at 1.61 Å
Si ×2 at 0.6267 0.5000 0.3162; neighbours 4 O at 1.60 Å
Si ×2 at 0.8673 0.5000 0.0496; neighbours 4 O at 1.59–1.62 Å
O ×4 at 0.0769 0.5681 0.8443; neighbours 2 Si at 1.61–1.63 Å
O ×2 at 0.2315 0.5000 0.9259; neighbours 2 Si at 1.61 Å
O ×4 at 0.9013 0.6941 0.9987; neighbours 1 Si at 1.58 Å, 1 Fe at 1.90 Å, 1 Li at 1.98 Å
O ×2 at 0.3888 0.5000 0.9163; neighbours 2 Si at 1.60 Å
O ×4 at 0.8570 0.8240 0.7791; neighbours 1 Si at 1.58 Å, 1 Fe at 1.91 Å
O ×4 at 0.1175 0.5660 0.4528; neighbours 2 Si at 1.61–1.65 Å, 1 Li at 2.23 Å
O ×4 at 0.2012 0.6842 0.3819; neighbours 1 Si at 1.58 Å, 1 Fe at 1.92 Å
O ×4 at 0.4300 0.4348 0.6452; neighbours 2 Si at 1.61–1.64 Å, 1 Li at 2.16 Å
O ×2 at 0.2740 0.5000 0.5421; neighbours 2 Si at 1.60 Å
O ×4 at 0.7039 0.3038 0.9111; neighbours 1 Si at 1.60 Å, 2 Fe at 1.97–2.22 Å
O ×4 at 0.0247 0.8271 0.8046; neighbours 2 Si at 1.64 Å, 1 Li at 2.05 Å
O ×4 at 0.9743 0.6764 0.6730; neighbours 2 Si at 1.61 Å
O ×4 at 0.6330 0.4322 0.7902; neighbours 2 Si at 1.62–1.65 Å
O ×4 at 0.1420 0.3283 0.6837; neighbours 2 Si at 1.64 Å
O ×4 at 0.8968 0.1784 0.4503; neighbours 2 Si at 1.60 Å
O ×2 at 0.1560 0.5000 0.1795; neighbours 2 Si at 1.60 Å
O ×2 at 0.8534 0.5000 0.8241; neighbours 2 Si at 1.59 Å
O ×4 at 0.1018 0.1791 0.5498; neighbours 2 Si at 1.61 Å
O ×4 at 0.8574 0.3265 0.3162; neighbours 2 Si at 1.63 Å
O ×4 at 0.3611 0.4312 0.2051; neighbours 2 Si at 1.61–1.63 Å
O ×4 at 0.9742 0.8279 0.1959; neighbours 2 Si at 1.64 Å, 1 Li at 2.07 Å
O ×4 at 0.0253 0.6767 0.3281; neighbours 2 Si at 1.61 Å
O ×4 at 0.2962 0.3013 0.0896; neighbours 1 Si at 1.60 Å, 2 Fe at 1.97–2.20 Å
O ×2 at 0.7266 0.5000 0.4696; neighbours 2 Si at 1.60 Å
O ×4 at 0.5712 0.4349 0.3606; neighbours 2 Si at 1.61–1.64 Å, 1 Li at 2.18 Å
O ×4 at 0.7981 0.3153 0.6179; neighbours 1 Si at 1.58 Å, 1 Fe at 1.92 Å
O ×4 at 0.8798 0.5670 0.5377; neighbours 2 Si at 1.60–1.64 Å
O ×4 at 0.1426 0.8248 0.2227; neighbours 1 Si at 1.58 Å, 1 Fe at 1.91 Å
O ×2 at 0.6143 0.5000 0.0910; neighbours 2 Si at 1.60 Å
O ×4 at 0.0983 0.6972 0.9995; neighbours 1 Si at 1.58 Å, 1 Fe at 1.88 Å, 1 Li at 1.96 Å
O ×2 at 0.7680 0.5000 0.0621; neighbours 2 Si at 1.60 Å
O ×4 at 0.9245 0.4336 0.1700; neighbours 2 Si at 1.62–1.66 Å, 1 Li at 2.23 Å
Volume 257.5 Å³ per formula unit, formation energy -1478 kcal/mol

---

Li2Fe5Si4O14
Space group P-1 (No. 2), 25 atoms in the conventional cell
Cell: a = 5.433 Å, b = 7.362 Å, c = 7.924 Å, α = 114.41 °, β = 91.71 °, γ = 103.86 °
Li ×2 at 0.2299 0.0997 0.4527; neighbours 5 O at 1.94–2.23 Å
Fe ×2 at 0.0756 0.3943 0.8084; neighbours 4 O at 1.93–2.04 Å
Fe ×1 at 0.0000 0.0000 0.0000; neighbours 4 O at 1.97–2.04 Å
Fe ×2 at 0.6397 0.5850 0.7053; neighbours 5 O at 2.02–2.13 Å
Si ×2 at 0.5028 0.2209 0.8613; neighbours 4 O at 1.62–1.65 Å
Si ×2 at 0.7906 0.2133 0.3926; neighbours 4 O at 1.61–1.66 Å
O ×2 at 0.8824 0.1814 0.5716; neighbours 1 Si at 1.61 Å, 1 Fe at 1.93 Å, 2 Li at 1.94–2.23 Å
O ×2 at 0.7965 0.3364 0.9610; neighbours 1 Si at 1.62 Å, 2 Fe at 2.01–2.04 Å
O ×2 at 0.5261 0.0241 0.2788; neighbours 2 Si at 1.65 Å, 1 Li at 2.17 Å
O ×2 at 0.4091 0.3260 0.7342; neighbours 1 Si at 1.64 Å, 2 Fe at 2.03–2.12 Å, 1 Li at 2.17 Å
O ×2 at 0.0243 0.1841 0.2684; neighbours 1 Si at 1.63 Å, 2 Fe at 1.97–2.11 Å, 1 Li at 2.18 Å
O ×2 at 0.7036 0.4214 0.4377; neighbours 1 Si at 1.61 Å, 2 Fe at 2.05–2.13 Å
O ×2 at 0.3150 0.2260 0.0177; neighbours 1 Si at 1.62 Å, 2 Fe at 2.02 Å
Volume 277.2 Å³ per formula unit, formation energy -1382 kcal/mol

---

Li2FeSi4O11
Space group C2/c (No. 15), 72 atoms in the conventional cell
Cell: a = 10.896 Å, b = 9.242 Å, c = 7.962 Å, β = 101.38 °
Li ×4 at 0.0000 0.9229 0.7500; neighbours 3 O at 1.93 Å
Li ×4 at 0.0000 0.6529 0.7500; neighbours 4 O at 1.99–2.17 Å
Fe ×4 at 0.2500 0.7500 0.0000; neighbours 6 O at 1.79–2.15 Å
Si ×8 at 0.2159 0.4404 0.8402; neighbours 4 O at 1.60–1.63 Å
Si ×8 at 0.0479 0.2084 0.9385; neighbours 4 O at 1.59–1.64 Å
O ×8 at 0.3413 0.3972 0.9722; neighbours 2 Si at 1.60 Å
O ×8 at 0.2230 0.3840 0.6511; neighbours 1 Si at 1.61 Å, 1 Fe at 1.79 Å
O ×8 at 0.2004 0.6143 0.8224; neighbours 1 Si at 1.62 Å, 1 Fe at 1.89 Å, 1 Li at 2.17 Å
O ×8 at 0.0969 0.3696 0.9059; neighbours 2 Si at 1.62 Å
O ×8 at 0.0524 0.7932 0.9409; neighbours 1 Si at 1.59 Å, 2 Li at 1.93–1.99 Å, 1 Fe at 2.15 Å
O ×4 at 0.0000 0.1331 0.7500; neighbours 2 Si at 1.64 Å, 1 Li at 1.94 Å
Volume 196.5 Å³ per formula unit, formation energy -1107 kcal/mol

---

LiFeSiO4
Space group R-3 (No. 148), 126 atoms in the conventional cell
Cell: a = 13.653 Å, c = 9.242 Å
Li ×18 at 0.8786 0.3518 0.5818; neighbours 4 O at 1.88–2.06 Å
Fe ×18 at 0.8776 0.3446 0.9228; neighbours 4 O at 1.81–1.92 Å
Si ×18 at 0.9819 0.1889 0.9234; neighbours 4 O at 1.61–1.66 Å
O ×18 at 0.9067 0.1089 0.0602; neighbours 2 Si at 1.65 Å, 1 Li at 2.06 Å
O ×18 at 0.9985 0.3137 0.9350; neighbours 1 Si at 1.61 Å, 1 Fe at 1.90 Å, 1 Li at 1.94 Å
O ×18 at 0.8692 0.4075 0.1052; neighbours 1 Si at 1.61 Å, 1 Fe at 1.92 Å, 1 Li at 1.95 Å
O ×18 at 0.8829 0.4212 0.7597; neighbours 2 Fe at 1.81 Å, 1 Li at 1.88 Å
Volume 82.9 Å³ per formula unit, formation energy -399 kcal/mol